## Crystal structures (computed, ±1.2 kcal/mol per atom)

RbAg4I5
Space group P1 (No. 1), 40 atoms in the conventional cell
Cell: a = 11.081 Å, b = 11.147 Å, c = 11.148 Å, α = 89.85 °, β = 89.71 °, γ = 89.92 °
Rb ×1 at 0.3911 0.1222 0.1334; neighbours 6 I at 3.55–3.68 Å
Rb ×1 at 0.6467 0.5945 0.3795; neighbours 8 I at 3.54–4.57 Å
Rb ×1 at 0.1348 0.8560 0.6167; neighbours 7 I at 3.53–4.62 Å
Rb ×1 at 0.8906 0.3609 0.8699; neighbours 6 I at 3.55–3.65 Å
Ag ×1 at 0.0545 0.4976 0.2278; neighbours 4 I at 2.82–2.90 Å
Ag ×1 at 0.9369 0.0559 0.3851; neighbours 4 I at 2.76–3.27 Å
Ag ×1 at 0.1577 0.2903 0.3524; neighbours 4 I at 2.74–3.04 Å
Ag ×1 at 0.4815 0.2591 0.5451; neighbours 4 I at 2.81–2.95 Å
Ag ×1 at 0.4548 0.4573 0.7302; neighbours 4 I at 2.82–2.94 Å
Ag ×1 at 0.7386 0.1642 0.5330; neighbours 4 I at 2.81–2.96 Å
Ag ×1 at 0.2673 0.4413 0.5414; neighbours 4 I at 2.81–2.96 Å
Ag ×1 at 0.5565 0.9700 0.7746; neighbours 4 I at 2.76–2.96 Å
Ag ×1 at 0.4718 0.7140 0.8107; neighbours 4 I at 2.81–2.91 Å
Ag ×1 at 0.8154 0.9941 0.8496; neighbours 4 I at 2.78–2.94 Å
Ag ×1 at 0.2500 0.4449 0.9113; neighbours 4 I at 2.81–2.94 Å
Ag ×1 at 0.3976 0.7460 0.0621; neighbours 4 I at 2.83–2.86 Å
Ag ×1 at 0.7717 0.7966 0.0344; neighbours 4 I at 2.83–2.96 Å
Ag ×1 at 0.1315 0.7400 0.0167; neighbours 4 I at 2.71–3.23 Å
Ag ×1 at 0.7422 0.0484 0.1212; neighbours 4 I at 2.78–2.95 Å
Ag ×1 at 0.9651 0.7559 0.2245; neighbours 4 I at 2.74–2.97 Å
I ×1 at 0.9828 0.9578 0.0506; neighbours 5 Ag at 2.94–2.97 Å
I ×1 at 0.1258 0.3029 0.0820; neighbours 3 Ag at 2.82–3.04 Å, 2 Rb at 3.59–3.61 Å
I ×1 at 0.8304 0.5616 0.1176; neighbours 3 Ag at 2.85–2.90 Å, 2 Rb at 3.57–3.62 Å
I ×1 at 0.5816 0.8612 0.1945; neighbours 3 Ag at 2.83–2.86 Å, 2 Rb at 3.66–3.69 Å
I ×1 at 0.2229 0.6957 0.2448; neighbours 4 Ag at 2.78–2.94 Å, 1 Rb at 4.62 Å
I ×1 at 0.7883 0.2288 0.2864; neighbours 3 Ag at 2.76–2.89 Å, 1 Rb at 4.49 Å
I ×1 at 0.4144 0.3733 0.3299; neighbours 3 Ag at 2.81–3.00 Å, 2 Rb at 3.57–3.61 Å
I ×1 at 0.1880 0.0465 0.3683; neighbours 2 Ag at 2.74–2.79 Å, 2 Rb at 3.53 Å
I ×1 at 0.8666 0.8196 0.4411; neighbours 2 Ag at 2.74–2.82 Å, 2 Rb at 3.57–3.59 Å
I ×1 at 0.0222 0.4587 0.4787; neighbours 3 Ag at 2.78–2.85 Å, 1 Rb at 4.57 Å
I ×1 at 0.5352 0.0135 0.5313; neighbours 3 Ag at 2.76–2.81 Å
I ×1 at 0.3913 0.6633 0.5773; neighbours 3 Ag at 2.81–2.94 Å, 2 Rb at 3.59–3.66 Å
I ×1 at 0.6834 0.4044 0.6321; neighbours 3 Ag at 2.82–2.96 Å, 2 Rb at 3.54 Å
I ×1 at 0.9451 0.1138 0.6720; neighbours 3 Ag at 2.78–3.27 Å, 2 Rb at 3.58–3.61 Å
I ×1 at 0.2873 0.2611 0.7266; neighbours 4 Ag at 2.87–2.95 Å
I ×1 at 0.7245 0.7642 0.7873; neighbours 4 Ag at 2.83–2.96 Å
I ×1 at 0.0846 0.6105 0.8171; neighbours 2 Ag at 2.71–2.81 Å, 2 Rb at 3.56 Å
I ×1 at 0.3230 0.9155 0.8855; neighbours 4 Ag at 2.85–3.23 Å, 2 Rb at 3.68–3.72 Å
I ×1 at 0.6315 0.1653 0.9210; neighbours 3 Ag at 2.85–2.90 Å, 2 Rb at 3.59–3.65 Å
I ×1 at 0.4832 0.5184 0.9828; neighbours 4 Ag at 2.83–2.92 Å
Volume 344.2 Å³ per formula unit, formation energy -137 kcal/mol

FeH6P2NO8
Space group P1 (No. 1), 54 atoms in the conventional cell
Cell: a = 7.081 Å, b = 8.824 Å, c = 9.448 Å, α = 64.47 °, β = 70.43 °, γ = 69.66 °
Fe ×1 at 0.5016 0.5018 0.5010; neighbours 6 O at 1.96–2.04 Å
Fe ×1 at 0.2939 0.2841 0.0513; neighbours 6 O at 1.93–2.05 Å
Fe ×1 at 0.7003 0.7178 0.9497; neighbours 6 O at 1.94–2.05 Å
P ×1 at 0.9530 0.5568 0.2205; neighbours 4 O at 1.51–1.58 Å
P ×1 at 0.0453 0.4457 0.7781; neighbours 4 O at 1.51–1.57 Å
P ×1 at 0.4129 0.8798 0.2300; neighbours 4 O at 1.52–1.60 Å
P ×1 at 0.5863 0.1254 0.7692; neighbours 4 O at 1.52–1.59 Å
P ×1 at 0.5860 0.3454 0.2242; neighbours 4 O at 1.50–1.59 Å
P ×1 at 0.4078 0.6574 0.7791; neighbours 4 O at 1.50–1.59 Å
H ×1 at 0.8149 0.7786 0.4288; neighbours 1 N at 1.02 Å
H ×1 at 0.1959 0.2131 0.5713; neighbours 1 N at 1.02 Å
H ×1 at 0.1547 0.2083 0.4092; neighbours 1 N at 1.03 Å
H ×1 at 0.8484 0.7946 0.5879; neighbours 1 N at 1.03 Å
H ×1 at 0.9607 0.2107 0.5683; neighbours 1 N at 1.03 Å
H ×1 at 0.0454 0.7918 0.4308; neighbours 1 N at 1.03 Å
H ×1 at 0.1000 0.7433 0.7392; neighbours 1 O at 0.99 Å
H ×1 at 0.8946 0.2565 0.2622; neighbours 1 O at 0.99 Å
H ×1 at 0.1571 0.0330 0.5810; neighbours 1 N at 1.03 Å
H ×1 at 0.8439 0.9659 0.4124; neighbours 1 N at 1.03 Å
H ×1 at 0.4226 0.9643 0.7693; neighbours 1 O at 0.99 Å
H ×1 at 0.5707 0.0439 0.2311; neighbours 1 O at 1.00 Å
H ×1 at 0.7751 0.4532 0.7050; neighbours 1 O at 0.99 Å
H ×1 at 0.2249 0.5488 0.2937; neighbours 1 O at 0.99 Å
H ×1 at 0.0293 0.1076 0.9766; neighbours 1 N at 1.03 Å
H ×1 at 0.9925 0.9782 0.9017; neighbours 1 N at 1.02 Å
H ×1 at 0.8746 0.9659 0.0850; neighbours 1 N at 1.02 Å
H ×1 at 0.1299 0.8930 0.0424; neighbours 1 N at 1.02 Å
N ×1 at 0.1178 0.1657 0.5324; neighbours 4 H at 1.02 Å
N ×1 at 0.8873 0.8336 0.4648; neighbours 4 H at 1.02 Å
N ×1 at 0.0076 0.9882 0.0009; neighbours 4 H at 1.02 Å
O ×1 at 0.5082 0.7620 0.8123; neighbours 1 P at 1.52 Å, 1 Fe at 2.02 Å
O ×1 at 0.4791 0.2422 0.1949; neighbours 1 P at 1.52 Å, 1 Fe at 2.03 Å
O ×1 at 0.2376 0.4606 0.6457; neighbours 1 P at 1.51 Å, 1 Fe at 1.96 Å
O ×1 at 0.7664 0.5460 0.3589; neighbours 1 P at 1.51 Å, 1 Fe at 1.96 Å
O ×1 at 0.3432 0.7411 0.3878; neighbours 1 P at 1.52 Å, 1 Fe at 2.02 Å
O ×1 at 0.6616 0.2641 0.6135; neighbours 1 P at 1.52 Å, 1 Fe at 2.01 Å
O ×1 at 0.6639 0.4832 0.0740; neighbours 1 P at 1.50 Å, 1 Fe at 1.95 Å
O ×1 at 0.3282 0.5187 0.9274; neighbours 1 P at 1.50 Å, 1 Fe at 1.95 Å
O ×1 at 0.9018 0.6884 0.0623; neighbours 1 P at 1.51 Å, 1 Fe at 1.94 Å
O ×1 at 0.0896 0.3107 0.9384; neighbours 1 P at 1.52 Å, 1 Fe at 1.97 Å
O ×1 at 0.0623 0.3750 0.2156; neighbours 1 P at 1.53 Å, 1 Fe at 2.05 Å
O ×1 at 0.9306 0.6260 0.7856; neighbours 1 P at 1.53 Å, 1 Fe at 2.05 Å
O ×1 at 0.2141 0.7979 0.7133; neighbours 1 H at 0.99 Å, 1 P at 1.59 Å
O ×1 at 0.7789 0.2035 0.2890; neighbours 1 H at 0.99 Å, 1 P at 1.59 Å
O ×1 at 0.2448 0.0479 0.2064; neighbours 1 P at 1.53 Å, 1 Fe at 2.03 Å
O ×1 at 0.7535 0.9560 0.7966; neighbours 1 P at 1.53 Å, 1 Fe at 2.05 Å
O ×1 at 0.4428 0.4150 0.3561; neighbours 1 P at 1.53 Å, 1 Fe at 2.04 Å
O ×1 at 0.5559 0.5902 0.6472; neighbours 1 P at 1.53 Å, 1 Fe at 2.04 Å
O ×1 at 0.9056 0.3743 0.7349; neighbours 1 H at 0.99 Å, 1 P at 1.57 Å
O ×1 at 0.1022 0.6305 0.2522; neighbours 1 H at 0.99 Å, 1 P at 1.58 Å
O ×1 at 0.4687 0.8204 0.0895; neighbours 1 P at 1.52 Å, 1 Fe at 1.95 Å
O ×1 at 0.5229 0.1841 0.9109; neighbours 1 P at 1.52 Å, 1 Fe at 1.93 Å
O ×1 at 0.3944 0.0898 0.7473; neighbours 1 H at 0.99 Å, 1 P at 1.59 Å
O ×1 at 0.6088 0.9196 0.2432; neighbours 1 H at 1.00 Å, 1 P at 1.60 Å
Volume 162.5 Å³ per formula unit, formation energy -680 kcal/mol

Gd3SiBr3
Space group I4_132 (No. 214), 56 atoms in the conventional cell
Cell: a = 11.551 Å
Gd ×24 at 0.1250 0.1148 0.3648; neighbours 2 Si at 2.77 Å, 4 Br at 2.99–3.01 Å
Si ×8 at 0.1250 0.1250 0.1250; neighbours 6 Gd at 2.77 Å
Br ×24 at 0.1250 0.6172 0.6328; neighbours 4 Gd at 2.99–3.01 Å
Volume 192.6 Å³ per formula unit, formation energy -251 kcal/mol
Same arrangement of atoms: La3SiCl3, La3PBr3, La3SiBr3, Pr3CBr3

NiP2TeO8
Space group P-1 (No. 2), 24 atoms in the conventional cell
Cell: a = 4.830 Å, b = 6.857 Å, c = 9.534 Å, α = 88.26 °, β = 84.27 °, γ = 87.72 °
Ni ×2 at 0.9062 0.3065 0.7284; neighbours 4 O at 1.92–1.98 Å
Te ×2 at 0.3992 0.7773 0.8022; neighbours 5 O at 1.94–2.39 Å, 1 P at 2.85 Å
P ×2 at 0.3440 0.2252 0.9123; neighbours 4 O at 1.50–1.59 Å
P ×2 at 0.8674 0.7396 0.5963; neighbours 4 O at 1.49–1.60 Å, 1 Te at 2.85 Å
O ×2 at 0.7294 0.8037 0.9265; neighbours 1 P at 1.55 Å, 1 Te at 2.10 Å
O ×2 at 0.6562 0.2399 0.8910; neighbours 1 P at 1.51 Å, 1 Ni at 1.92 Å
O ×2 at 0.1619 0.7798 0.6307; neighbours 1 P at 1.53 Å, 1 Te at 2.09 Å
O ×2 at 0.1465 0.2638 0.5588; neighbours 1 P at 1.49 Å, 1 Ni at 1.92 Å
O ×2 at 0.2423 0.0387 0.8405; neighbours 1 P at 1.59 Å, 1 Te at 1.95 Å
O ×2 at 0.1826 0.3921 0.8491; neighbours 1 P at 1.50 Å, 1 Ni at 1.97 Å
O ×2 at 0.6587 0.9059 0.6641; neighbours 1 P at 1.60 Å, 1 Te at 1.94 Å
O ×2 at 0.7358 0.5633 0.6797; neighbours 1 P at 1.55 Å, 1 Ni at 1.98 Å, 1 Te at 2.39 Å
Volume 156.9 Å³ per formula unit, formation energy -530 kcal/mol

LiFeVP4O14
Space group P1 (No. 1), 84 atoms in the conventional cell
Cell: a = 6.905 Å, b = 9.789 Å, c = 18.600 Å, α = 80.87 °, β = 86.21 °, γ = 73.38 °
Li: neighbours 3 to 5 O at 1.82–2.46 Å
V: neighbours 5 to 6 O at 1.78–2.23 Å, 0 to 1 P at 2.38 Å
Fe: neighbours 3 to 4 O at 1.93–2.57 Å
P: neighbours 2 to 3 O at 1.48–1.90 Å, 0 to 1 V at 2.38 Å
O: neighbours 0 to 2 P at 1.48–1.90 Å, 0 to 1 Fe at 1.93–2.57 Å, 0 to 1 O at 1.20–1.51 Å, 0 to 2 V at 1.78–2.23 Å, 0 to 1 Li at 1.82–2.46 Å
Volume 297.3 Å³ per formula unit, formation energy -591 kcal/mol

Na2Fe2F7
Space group Imm2 (No. 44), 44 atoms in the conventional cell
Cell: a = 7.202 Å, b = 10.415 Å, c = 7.491 Å
Na ×4 at 0.0000 0.7490 0.8627; neighbours 8 F at 2.22–2.81 Å
Na ×4 at 0.2498 0.0000 0.1108; neighbours 8 F at 2.46–2.76 Å
Fe ×4 at 0.5000 0.2500 0.8623; neighbours 6 F at 1.92–1.96 Å
Fe ×4 at 0.2499 0.0000 0.6124; neighbours 6 F at 1.98–2.02 Å
F ×4 at 0.0000 0.8390 0.1312; neighbours 1 Fe at 1.96 Å, 3 Na at 2.22–2.46 Å
F ×8 at 0.3014 0.3648 0.9245; neighbours 2 Fe at 1.92–2.02 Å, 2 Na at 2.52–2.76 Å
F ×8 at 0.3014 0.1351 0.8002; neighbours 2 Fe at 1.92–2.02 Å, 2 Na at 2.53–2.74 Å
F ×2 at 0.5000 0.0000 0.5013; neighbours 2 Fe at 1.98 Å, 2 Na at 2.79 Å
F ×4 at 0.5000 0.1608 0.0933; neighbours 1 Fe at 1.96 Å, 3 Na at 2.22–2.46 Å
F ×2 at 0.0000 0.0000 0.7237; neighbours 2 Fe at 1.98 Å, 2 Na at 2.81 Å
Volume 140.5 Å³ per formula unit, formation energy -695 kcal/mol

Li3Tl
Space group Fm-3m (No. 225), 16 atoms in the conventional cell
Cell: a = 6.544 Å
Li ×8 at 0.7500 0.7500 0.2500; neighbours 4 Tl at 2.83 Å, 4 Li at 2.83 Å
Li ×4 at 0.0000 0.5000 0.0000; neighbours 8 Li at 2.83 Å, 6 Tl at 3.27 Å
Tl ×4 at 0.0000 0.5000 0.5000; neighbours 14 Li at 2.83–3.27 Å
Volume 70.1 Å³ per formula unit, formation energy -24 kcal/mol
Same arrangement of atoms: Li3Pu, IrGe3, EuCd3, Mg3Y

Mg14ZrC
Space group P1 (No. 1), 16 atoms in the conventional cell
Cell: a = 6.219 Å, b = 6.271 Å, c = 9.422 Å, α = 89.46 °, β = 89.52 °, γ = 74.72 °
Mg ×1 at 0.3194 0.8806 0.6655; neighbours 11 Mg at 3.02–3.42 Å
Mg ×1 at 0.8129 0.9685 0.6082; neighbours 11 Mg at 3.04–3.48 Å
Mg ×1 at 0.3746 0.3582 0.1463; neighbours 1 C at 2.22 Å, 8 Mg at 3.05–3.32 Å, 2 Zr at 3.10–3.22 Å
Mg ×1 at 0.3995 0.3681 0.6216; neighbours 10 Mg at 3.08–3.39 Å
Mg ×1 at 0.8550 0.4625 0.1557; neighbours 1 C at 2.23 Å, 10 Mg at 3.02–3.24 Å, 1 Zr at 3.60 Å
Mg ×1 at 0.8896 0.4507 0.6237; neighbours 10 Mg at 3.02–3.28 Å
Mg ×1 at 0.1122 0.6617 0.3830; neighbours 1 C at 2.28 Å, 11 Mg at 3.03–3.42 Å, 1 Zr at 3.16 Å
Mg ×1 at 0.0635 0.6729 0.8996; neighbours 1 C at 2.29 Å, 1 Zr at 3.10 Å, 11 Mg at 3.13–3.44 Å
Mg ×1 at 0.5824 0.7125 0.4002; neighbours 9 Mg at 3.02–3.39 Å, 1 Zr at 3.08 Å
Mg ×1 at 0.5969 0.5726 0.8833; neighbours 10 Mg at 3.02–3.27 Å, 1 Zr at 3.13 Å
Mg ×1 at 0.1543 0.1431 0.3937; neighbours 10 Mg at 3.07–3.42 Å, 1 Zr at 3.11 Å
Mg ×1 at 0.0449 0.1787 0.8918; neighbours 10 Mg at 3.05–3.48 Å, 1 Zr at 3.15 Å
Mg ×1 at 0.8073 0.9641 0.1719; neighbours 1 C at 2.25 Å, 9 Mg at 3.04–3.45 Å, 2 Zr at 3.12–3.28 Å
Mg ×1 at 0.5670 0.0775 0.8893; neighbours 10 Mg at 3.04–3.44 Å, 1 Zr at 3.17 Å
Zr ×1 at 0.3222 0.8622 0.1247; neighbours 1 C at 2.09 Å, 12 Mg at 3.08–3.60 Å
C ×1 at 0.0985 0.6661 0.1415; neighbours 1 Zr at 2.09 Å, 5 Mg at 2.22–2.29 Å
Volume 354.4 Å³ per formula unit, formation energy 27 kcal/mol